# KLP4O12 in C2/c (No. 15): L = Pr, Nd, Sm, Gd and Ho (calculated, from a machine-learned potential, ±0.03 eV per atom)

| compound | a (Å) | b (Å) | c (Å) | β (°) | volume per formula unit (Å³) | formation energy (eV per formula unit) |
| --- | --- | --- | --- | --- | --- | --- |
| KPrP4O12 | 7.847 | 12.329 | 10.615 | 110.3 | 240.8 | -49.92 |
| KNdP4O12 | 7.833 | 12.315 | 10.580 | 110.4 | 239.1 | -49.96 |
| KSmP4O12 | 7.809 | 12.280 | 10.517 | 110.6 | 236.0 | -49.96 |
| KGdP4O12 | 7.790 | 12.258 | 10.460 | 110.8 | 233.5 | -50.00 |
| KHoP4O12 | 7.751 | 12.204 | 10.373 | 111.0 | 229.0 | -50.16 |

* * *

# Relaxed crystal structures (±0.03 eV/atom)

KSmP4O12
Space group C2/c (No. 15), 72 atoms in the conventional cell
Cell: a = 7.809 Å, b = 12.280 Å, c = 10.517 Å, β = 110.60 °
K ×4 at 0.5000 0.8176 0.2500; neighbours 10 O at 2.72–3.36 Å
Sm ×4 at 0.5000 0.1195 0.2500; neighbours 8 O at 2.39–2.43 Å
P ×8 at 0.4587 0.6723 0.4989; neighbours 4 O at 1.49–1.60 Å
P ×8 at 0.7840 0.9782 0.5615; neighbours 4 O at 1.47–1.60 Å
O ×8 at 0.4324 0.5734 0.5866; neighbours 2 P at 1.58–1.60 Å
O ×8 at 0.4085 0.3732 0.5752; neighbours 2 P at 1.59 Å, 1 K at 2.91 Å
O ×8 at 0.7201 0.9770 0.6778; neighbours 1 P at 1.47 Å, 1 Sm at 2.42 Å, 1 K at 3.29 Å
O ×8 at 0.6517 0.0136 0.9201; neighbours 1 P at 1.49 Å, 1 Sm at 2.41 Å, 1 K at 2.72 Å
O ×8 at 0.5622 0.2418 0.0948; neighbours 1 P at 1.49 Å, 1 Sm at 2.39 Å, 1 K at 3.36 Å
O ×8 at 0.7883 0.7972 0.8862; neighbours 1 P at 1.49 Å, 1 Sm at 2.43 Å, 1 K at 2.90 Å
Volume 236.0 Å³ per formula unit, formation energy -2.775 eV/atom

---

K2SnP2O7
Space group P2_1/c (No. 14), 48 atoms in the conventional cell
Cell: a = 9.761 Å, b = 6.678 Å, c = 12.966 Å, β = 117.36 °
K ×4 at 0.4849 0.1269 0.3516; neighbours 9 O at 2.61–3.50 Å
K ×4 at 0.9729 0.1457 0.6573; neighbours 8 O at 2.70–3.22 Å
Sn ×4 at 0.2508 0.1666 0.0032; neighbours 4 O at 2.12–2.38 Å
P ×4 at 0.8483 0.3631 0.3553; neighbours 4 O at 1.49–1.62 Å
P ×4 at 0.3614 0.6308 0.3512; neighbours 4 O at 1.49–1.63 Å
O ×4 at 0.8331 0.1088 0.9673; neighbours 1 P at 1.54 Å, 1 Sn at 2.12 Å, 2 K at 2.74–3.50 Å
O ×4 at 0.4928 0.4764 0.6329; neighbours 1 P at 1.52 Å, 1 Sn at 2.38 Å, 2 K at 2.66–2.95 Å
O ×4 at 0.1792 0.4472 0.7123; neighbours 1 P at 1.49 Å, 3 K at 2.70–3.02 Å
O ×4 at 0.6154 0.1893 0.5750; neighbours 1 P at 1.49 Å, 3 K at 2.61–3.16 Å
O ×4 at 0.2871 0.7978 0.7162; neighbours 2 P at 1.62 Å, 2 K at 2.79–3.43 Å
O ×4 at 0.2431 0.0186 0.8551; neighbours 1 P at 1.54 Å, 1 Sn at 2.13 Å, 3 K at 2.83–3.36 Å
O ×4 at 0.0035 0.7460 0.6214; neighbours 1 P at 1.52 Å, 1 Sn at 2.32 Å, 2 K at 2.75–2.85 Å
Volume 187.7 Å³ per formula unit, formation energy -2.419 eV/atom

---

K2SrP4O12
Space group I-4 (No. 82), 38 atoms in the conventional cell
Cell: a = 7.379 Å, c = 10.082 Å
K ×4 at 0.5000 0.5000 0.3262; neighbours 10 O at 2.76–3.24 Å
Sr ×2 at 0.5000 0.0000 0.7500; neighbours 8 O at 2.49–2.67 Å
P ×8 at 0.8425 0.7791 0.5345; neighbours 4 O at 1.48–1.61 Å
O ×8 at 0.6957 0.5552 0.9351; neighbours 2 P at 1.61 Å, 1 K at 3.03 Å
O ×8 at 0.3894 0.8082 0.5406; neighbours 1 P at 1.48 Å, 1 Sr at 2.67 Å, 2 K at 2.76–3.24 Å
O ×8 at 0.7531 0.8100 0.6645; neighbours 1 P at 1.48 Å, 1 Sr at 2.49 Å, 2 K at 2.82–2.95 Å
Volume 274.5 Å³ per formula unit, formation energy -2.723 eV/atom

* * *

# Relaxed crystal structures (±3 kJ/mol per atom)

### KTi2P3O12
Space group P2_13 (No. 198), 72 atoms in the conventional cell
Cell: a = 9.771 Å
K ×4 at 0.4248 0.9248 0.5752; neighbours 15 O at 2.82–3.53 Å
Ti ×4 at 0.9132 0.4132 0.0868; neighbours 6 O at 1.92 Å
Ti ×4 at 0.6399 0.1399 0.3601; neighbours 6 O at 1.92–1.94 Å
P ×12 at 0.2271 0.3743 0.9548; neighbours 4 O at 1.52 Å
O ×12 at 0.3024 0.2382 0.9762; neighbours 1 P at 1.53 Å, 1 Ti at 1.93 Å, 2 K at 2.90–3.27 Å
O ×12 at 0.0786 0.3535 0.9988; neighbours 1 P at 1.53 Å, 1 Ti at 1.92 Å, 1 K at 2.82 Å
O ×12 at 0.2999 0.4808 0.0416; neighbours 1 P at 1.52 Å, 1 Ti at 1.92 Å, 1 K at 2.97 Å
O ×12 at 0.2342 0.4172 0.8048; neighbours 1 P at 1.53 Å, 1 Ti at 1.94 Å, 1 K at 3.53 Å
Volume 233.2 Å³ per formula unit, formation energy -4921 kJ/mol

### K3Ti3P5O20
Space group Pca2_1 (No. 29), 124 atoms in the conventional cell
Cell: a = 17.940 Å, b = 6.274 Å, c = 14.605 Å
K ×4 at 0.6795 0.8517 0.7474; neighbours 9 O at 2.70–3.39 Å
K ×4 at 0.3470 0.1117 0.5181; neighbours 10 O at 2.67–3.44 Å
K ×4 at 0.6467 0.8700 0.4691; neighbours 10 O at 2.72–3.46 Å
Ti ×4 at 0.5531 0.2539 0.8549; neighbours 6 O at 1.81–1.99 Å
Ti ×4 at 0.6491 0.2532 0.2508; neighbours 6 O at 1.87–1.98 Å
Ti ×4 at 0.4579 0.7502 0.1167; neighbours 6 O at 1.78–2.01 Å
P ×4 at 0.2805 0.6333 0.0986; neighbours 4 O at 1.49–1.61 Å
P ×4 at 0.0129 0.7536 0.0894; neighbours 4 O at 1.52–1.54 Å
P ×4 at 0.5073 0.7556 0.8838; neighbours 4 O at 1.51–1.53 Å
P ×4 at 0.7724 0.3690 0.4089; neighbours 4 O at 1.49–1.61 Å
P ×4 at 0.1056 0.2443 0.2452; neighbours 4 O at 1.52 Å
O ×4 at 0.2573 0.7471 0.6791; neighbours 1 P at 1.53 Å, 1 Ti at 1.98 Å, 1 K at 3.05 Å
O ×4 at 0.4883 0.7668 0.9844; neighbours 1 P at 1.51 Å, 1 Ti at 2.01 Å, 2 K at 3.09–3.33 Å
O ×4 at 0.9699 0.5511 0.1123; neighbours 1 P at 1.52 Å, 1 Ti at 1.90 Å
O ×4 at 0.3537 0.7489 0.0763; neighbours 1 P at 1.53 Å, 1 Ti at 1.96 Å, 1 K at 2.86 Å
O ×4 at 0.0717 0.7505 0.7330; neighbours 2 Ti at 1.78–1.81 Å, 1 K at 3.17 Å
O ×4 at 0.0518 0.4449 0.8616; neighbours 1 P at 1.53 Å, 1 Ti at 1.89 Å, 1 K at 3.39 Å
O ×4 at 0.5632 0.2374 0.3249; neighbours 1 P at 1.53 Å, 1 Ti at 1.89 Å, 1 K at 3.46 Å
O ×4 at 0.8478 0.5516 0.7465; neighbours 1 P at 1.53 Å, 1 Ti at 1.87 Å
O ×4 at 0.2740 0.3948 0.4018; neighbours 1 P at 1.49 Å, 3 K at 2.79–2.99 Å
O ×4 at 0.6591 0.2463 0.8768; neighbours 1 P at 1.52 Å, 1 Ti at 1.93 Å, 2 K at 3.05–3.14 Å
O ×4 at 0.4594 0.0643 0.1142; neighbours 1 P at 1.53 Å, 1 Ti at 1.97 Å, 2 K at 2.88–3.21 Å
O ×4 at 0.2048 0.7424 0.3665; neighbours 1 P at 1.53 Å, 1 Ti at 1.96 Å, 1 K at 3.04 Å
O ×4 at 0.0638 0.2317 0.1548; neighbours 1 P at 1.52 Å, 1 Ti at 1.98 Å, 1 K at 2.67 Å
O ×4 at 0.5589 0.9404 0.8584; neighbours 1 P at 1.53 Å, 1 Ti at 1.97 Å, 2 K at 2.76–2.90 Å
O ×4 at 0.1613 0.0597 0.2523; neighbours 1 P at 1.53 Å, 1 Ti at 1.98 Å, 3 K at 2.91–3.44 Å
O ×4 at 0.2855 0.3972 0.1033; neighbours 1 P at 1.49 Å, 3 K at 2.70–3.23 Å
O ×4 at 0.5311 0.2358 0.9880; neighbours 1 P at 1.52 Å, 1 Ti at 1.99 Å, 2 K at 3.12–3.27 Å
O ×4 at 0.0867 0.7675 0.1428; neighbours 1 P at 1.54 Å, 1 Ti at 1.94 Å, 1 K at 3.07 Å
O ×4 at 0.9454 0.7582 0.8291; neighbours 1 P at 1.53 Å, 1 Ti at 1.97 Å, 1 K at 2.72 Å
O ×4 at 0.2719 0.7045 0.5146; neighbours 2 P at 1.61 Å, 1 K at 2.89 Å
Volume 411.0 Å³ per formula unit, formation energy -8420 kJ/mol

### KTmP2O7
Space group P2_1/c (No. 14), 44 atoms in the conventional cell
Cell: a = 7.514 Å, b = 10.855 Å, c = 8.548 Å, β = 107.48 °
K ×4 at 0.8288 0.8192 0.4284; neighbours 10 O at 2.74–3.55 Å
Tm ×4 at 0.7687 0.4056 0.2480; neighbours 6 O at 2.17–2.25 Å
P ×4 at 0.5535 0.1453 0.3059; neighbours 4 O at 1.51–1.61 Å
P ×4 at 0.8703 0.1038 0.1888; neighbours 4 O at 1.50–1.61 Å
O ×4 at 0.3614 0.0877 0.2572; neighbours 1 P at 1.51 Å, 1 Tm at 2.20 Å, 2 K at 3.08–3.55 Å
O ×4 at 0.9309 0.2297 0.2640; neighbours 1 P at 1.52 Å, 1 Tm at 2.25 Å, 2 K at 2.76–2.95 Å
O ×4 at 0.5400 0.2815 0.2649; neighbours 1 P at 1.52 Å, 1 Tm at 2.22 Å, 1 K at 2.80 Å
O ×4 at 0.6672 0.1149 0.4793; neighbours 1 P at 1.51 Å, 1 Tm at 2.20 Å, 1 K at 3.50 Å
O ×4 at 0.8705 0.4024 0.5137; neighbours 1 P at 1.50 Å, 1 Tm at 2.17 Å, 1 K at 3.24 Å
O ×4 at 0.6591 0.0808 0.1885; neighbours 2 P at 1.61 Å, 1 K at 3.51 Å
O ×4 at 0.0142 0.5018 0.2073; neighbours 1 P at 1.52 Å, 1 Tm at 2.24 Å, 2 K at 2.74–3.07 Å
Volume 166.3 Å³ per formula unit, formation energy -3208 kJ/mol